Relaxed crystal structure (calculated, from a machine-learned potential, ±3 kJ/mol per atom)

### Na6Y3TaSi2P4O24
Space group P1 (No. 1), 120 atoms in the conventional cell
Cell: a = 9.062 Å, b = 9.096 Å, c = 22.720 Å, α = 89.37 °, β = 89.65 °, γ = 60.38 °
Na: neighbours 5 to 9 O at 2.24–3.04 Å
Y: neighbours 6 to 7 O at 2.13–2.63 Å
Ta: neighbours 6 O at 1.86–2.09 Å
Si: neighbours 4 O at 1.58–1.69 Å
P: neighbours 4 O at 1.50–1.57 Å
O: neighbours 0 to 1 Si at 1.58–1.69 Å, 0 to 2 Y at 2.13–2.63 Å, 0 to 3 Na at 2.24–3.04 Å, 0 to 1 P at 1.50–1.57 Å, 0 to 1 Ta at 1.86–2.09 Å
Volume 542.6 Å³ per formula unit, formation energy -11584 kJ/mol

---

Relaxed crystal structures

### Na2YTaSiP2O12
Space group Cc (No. 9), 228 atoms in the conventional cell
Cell: a = 15.444 Å, b = 8.948 Å, c = 22.327 Å, β = 90.15 °
Na ×4 at 0.6735 0.3186 0.2505; neighbours 8 O at 2.23–2.93 Å
Na ×4 at 0.3472 0.3086 0.5836; neighbours 8 O at 2.26–2.99 Å
Na ×4 at 0.6503 0.3445 0.9045; neighbours 7 O at 2.31–2.79 Å
Na ×4 at 0.0085 0.9927 0.4955; neighbours 6 O at 2.36–2.98 Å
Na ×4 at 0.7755 0.9584 0.8483; neighbours 6 O at 2.34–2.95 Å
Na ×4 at 0.3491 0.0211 0.1688; neighbours 7 O at 2.45–2.82 Å
Y ×4 at 0.4974 0.4669 0.3473; neighbours 6 O at 2.09–2.33 Å
Y ×4 at 0.6576 0.9984 0.6934; neighbours 6 O at 2.15–2.28 Å
Y ×4 at 0.3318 0.0176 0.0275; neighbours 6 O at 2.08–2.31 Å
Ta ×4 at 0.9980 1.0000 0.6434; neighbours 6 O at 1.93–2.08 Å
Ta ×4 at 0.6601 0.0032 0.9828; neighbours 6 O at 1.91–2.07 Å
Ta ×4 at 0.3344 0.9875 0.3156; neighbours 6 O at 1.90–2.15 Å
Si ×4 at 0.3584 0.6633 0.2430; neighbours 4 O at 1.57–1.68 Å
Si ×4 at 0.6586 0.7050 0.5930; neighbours 4 O at 1.58–1.69 Å
Si ×4 at 0.1889 0.1667 0.9159; neighbours 4 O at 1.58–1.71 Å
P ×4 at 0.1500 0.1312 0.2511; neighbours 4 O at 1.49–1.60 Å
P ×4 at 0.4811 0.2030 0.2416; neighbours 4 O at 1.49–1.59 Å
P ×4 at 0.8112 0.1250 0.5863; neighbours 4 O at 1.49–1.57 Å
P ×4 at 0.5269 0.1614 0.5807; neighbours 4 O at 1.48–1.58 Å
P ×4 at 0.4808 0.1569 0.9193; neighbours 4 O at 1.49–1.59 Å
P ×4 at 0.3243 0.7259 0.9241; neighbours 4 O at 1.50–1.56 Å
O ×4 at 0.1075 0.0887 0.3092; neighbours 1 P at 1.50 Å, 1 Y at 2.19 Å, 2 Na at 2.31–2.93 Å
O ×4 at 0.5387 0.2769 0.2879; neighbours 1 P at 1.52 Å, 1 Y at 2.25 Å, 1 Na at 2.28 Å
O ×4 at 0.9065 0.0860 0.2969; neighbours 1 Si at 1.57 Å, 1 Y at 2.09 Å, 1 Na at 2.36 Å
O ×4 at 0.4113 0.3690 0.6801; neighbours 1 Si at 1.65 Å, 1 Ta at 1.96 Å, 1 Na at 2.43 Å
O ×4 at 0.4646 0.6729 0.6918; neighbours 1 P at 1.59 Å, 1 Ta at 1.96 Å
O ×4 at 0.0927 0.9364 0.6979; neighbours 1 P at 1.60 Å, 1 Ta at 1.98 Å, 1 Na at 2.78 Å
O ×4 at 0.7704 0.0465 0.6380; neighbours 1 P at 1.49 Å, 1 Y at 2.18 Å, 1 Na at 2.72 Å
O ×4 at 0.6496 0.7761 0.6573; neighbours 1 Si at 1.58 Å, 1 Y at 2.15 Å, 1 Na at 2.28 Å
O ×4 at 0.5916 0.1351 0.6286; neighbours 1 P at 1.48 Å, 1 Y at 2.15 Å
O ×4 at 0.5724 0.8776 0.0195; neighbours 1 P at 1.58 Å, 1 Ta at 1.94 Å
O ×4 at 0.6491 0.1645 0.0386; neighbours 1 Si at 1.69 Å, 1 Ta at 1.91 Å
O ×4 at 0.7625 0.9247 0.0279; neighbours 1 P at 1.57 Å, 1 Ta at 2.00 Å, 1 Na at 2.99 Å
O ×4 at 0.4297 0.1359 0.9752; neighbours 1 P at 1.49 Å, 1 Y at 2.19 Å
O ×4 at 0.3544 0.7923 0.9822; neighbours 1 P at 1.50 Å, 1 Y at 2.28 Å, 1 Na at 2.44 Å
O ×4 at 0.2356 0.0726 0.9661; neighbours 1 Si at 1.58 Å, 1 Y at 2.08 Å, 1 Na at 2.79 Å
O ×4 at 0.2469 0.8674 0.3520; neighbours 1 Si at 1.71 Å, 1 Ta at 1.91 Å, 2 Na at 2.57–2.95 Å
O ×4 at 0.3048 0.1519 0.3761; neighbours 1 P at 1.56 Å, 1 Ta at 2.05 Å, 1 Na at 2.47 Å
O ×4 at 0.4308 0.9195 0.3651; neighbours 1 P at 1.59 Å, 1 Ta at 1.95 Å
O ×4 at 0.5924 0.3957 0.4121; neighbours 1 Si at 1.59 Å, 1 Y at 2.16 Å, 2 Na at 2.43–2.50 Å
O ×4 at 0.8869 0.8886 0.4003; neighbours 1 P at 1.51 Å, 1 Y at 2.19 Å, 2 Na at 2.48–2.98 Å
O ×4 at 0.4990 0.6793 0.4077; neighbours 1 P at 1.51 Å, 1 Y at 2.33 Å, 2 Na at 2.35–2.58 Å
O ×4 at 0.9048 0.0596 0.5809; neighbours 1 P at 1.57 Å, 1 Ta at 2.07 Å, 2 Na at 2.42–2.56 Å
O ×4 at 0.5745 0.5923 0.5861; neighbours 1 Si at 1.65 Å, 1 Ta at 1.93 Å, 1 Na at 2.43 Å
O ×4 at 0.5060 0.3313 0.5794; neighbours 1 P at 1.55 Å, 1 Ta at 2.08 Å, 2 Na at 2.36–2.46 Å
O ×4 at 0.7585 0.8830 0.7478; neighbours 1 Si at 1.60 Å, 1 Y at 2.23 Å, 2 Na at 2.23–2.36 Å
O ×4 at 0.5176 0.9357 0.7144; neighbours 1 P at 1.49 Å, 1 Y at 2.28 Å, 1 Na at 2.82 Å
O ×4 at 0.6634 0.2048 0.7463; neighbours 1 P at 1.49 Å, 1 Y at 2.19 Å
O ×4 at 0.5698 0.0768 0.9248; neighbours 1 P at 1.55 Å, 1 Ta at 2.01 Å, 1 Na at 2.74 Å
O ×4 at 0.7360 0.1439 0.9316; neighbours 1 P at 1.56 Å, 1 Ta at 2.07 Å, 2 Na at 2.31–2.57 Å
O ×4 at 0.6914 0.8486 0.9235; neighbours 1 Si at 1.64 Å, 1 Ta at 1.98 Å, 1 Na at 2.34 Å
O ×4 at 0.4420 0.9221 0.0864; neighbours 1 P at 1.51 Å, 1 Y at 2.31 Å, 2 Na at 2.50–2.53 Å
O ×4 at 0.2493 0.8793 0.0858; neighbours 1 Si at 1.60 Å, 1 Y at 2.20 Å, 2 Na at 2.26–2.72 Å
O ×4 at 0.3153 0.2073 0.0919; neighbours 1 P at 1.51 Å, 1 Y at 2.24 Å, 1 Na at 2.45 Å
O ×4 at 0.2382 0.0471 0.2500; neighbours 1 P at 1.56 Å, 1 Ta at 2.15 Å, 2 Na at 2.28–2.51 Å
O ×4 at 0.3932 0.1605 0.2706; neighbours 1 P at 1.55 Å, 1 Ta at 2.06 Å, 1 Na at 2.68 Å
O ×4 at 0.3611 0.8495 0.2538; neighbours 1 Si at 1.68 Å, 1 Ta at 1.90 Å, 2 Na at 2.45–2.91 Å
Volume 257.1 Å³ per formula unit, formation energy -5375 kJ/mol

### Na2YTa3Si2P4O24
Space group P1 (No. 1), 108 atoms in the conventional cell
Cell: a = 8.752 Å, b = 8.756 Å, c = 22.452 Å, α = 89.85 °, β = 90.00 °, γ = 60.05 °
Na: neighbours 6 to 7 O at 2.33–3.01 Å
Y: neighbours 6 O at 2.13–2.28 Å
Ta: neighbours 6 O at 1.86–2.08 Å
Si: neighbours 4 O at 1.57–1.66 Å
P: neighbours 4 O at 1.49–1.59 Å
O: neighbours 0 to 1 P at 1.49–1.59 Å, 0 to 1 Y at 2.13–2.28 Å, 0 to 1 Ta at 1.86–2.08 Å, 0 to 1 Si at 1.57–1.66 Å, 0 to 1 Na at 2.33–3.01 Å
Volume 497.0 Å³ per formula unit, formation energy -10212 kJ/mol

### Na6ZnTa5Si6P3O36
Space group Cc (No. 9), 228 atoms in the conventional cell
Cell: a = 15.293 Å, b = 8.808 Å, c = 22.150 Å, β = 90.82 °
Na ×4 at 0.9993 0.3907 0.7646; neighbours 7 O at 2.23–2.93 Å
Na ×4 at 0.8166 0.7989 0.7653; neighbours 7 O at 2.30–2.89 Å
Na ×4 at 0.6560 0.3012 0.4031; neighbours 8 O at 2.42–2.87 Å
Na ×4 at 0.9807 0.0001 0.4994; neighbours 6 O at 2.42–2.70 Å
Na ×4 at 0.8260 0.5038 0.1708; neighbours 6 O at 2.30–2.70 Å
Na ×4 at 0.6876 0.0914 0.8370; neighbours 7 O at 2.36–3.02 Å
Ta ×4 at 0.5065 0.5022 0.6391; neighbours 6 O at 1.90–2.02 Å
Ta ×4 at 0.9982 0.9936 0.3559; neighbours 6 O at 1.93–2.01 Å
Ta ×4 at 0.8373 0.5057 0.0233; neighbours 6 O at 1.92–2.06 Å
Ta ×4 at 0.6641 0.9962 0.9811; neighbours 6 O at 1.92–2.02 Å
Ta ×4 at 0.6685 0.9972 0.6875; neighbours 6 O at 1.90–2.10 Å
Zn ×4 at 0.8190 0.5071 0.3191; neighbours 4 O at 1.94–2.03 Å
Si ×4 at 0.6477 0.6459 0.7506; neighbours 4 O at 1.58–1.65 Å
Si ×4 at 0.8313 0.2075 0.4160; neighbours 4 O at 1.59–1.64 Å
Si ×4 at 0.9739 0.6332 0.4123; neighbours 4 O at 1.57–1.67 Å
Si ×4 at 0.5195 0.1381 0.0879; neighbours 4 O at 1.60–1.63 Å
Si ×4 at 0.6691 0.7087 0.0800; neighbours 4 O at 1.59–1.64 Å
Si ×4 at 0.8106 0.1469 0.0848; neighbours 4 O at 1.60–1.65 Å
P ×4 at 0.8588 0.1411 0.7445; neighbours 4 O at 1.49–1.56 Å
P ×4 at 0.5101 0.2202 0.7464; neighbours 4 O at 1.50–1.55 Å
P ×4 at 0.6865 0.6414 0.4177; neighbours 4 O at 1.50–1.56 Å
O ×4 at 0.9070 0.0689 0.6922; neighbours 1 P at 1.52 Å, 1 Ta at 2.02 Å
O ×4 at 0.5170 0.3177 0.6899; neighbours 1 P at 1.52 Å, 1 Ta at 1.98 Å
O ×4 at 0.5876 0.5994 0.6923; neighbours 1 Si at 1.63 Å, 1 Ta at 1.90 Å
O ×4 at 0.5859 0.3839 0.3096; neighbours 1 Si at 1.65 Å, 1 Ta at 1.96 Å, 2 Na at 2.43–2.93 Å
O ×4 at 0.5144 0.6749 0.3024; neighbours 1 P at 1.55 Å, 1 Ta at 2.01 Å
O ×4 at 0.9015 0.9240 0.3035; neighbours 1 P at 1.56 Å, 1 Ta at 1.96 Å, 1 Na at 2.89 Å
O ×4 at 0.7320 0.6468 0.3580; neighbours 1 P at 1.50 Å, 1 Zn at 2.02 Å, 1 Na at 2.45 Å
O ×4 at 0.8017 0.3062 0.3594; neighbours 1 Si at 1.59 Å, 1 Zn at 2.00 Å, 2 Na at 2.30–2.44 Å
O ×4 at 0.9313 0.5738 0.3517; neighbours 1 Si at 1.57 Å, 1 Zn at 1.94 Å, 1 Na at 2.23 Å
O ×4 at 0.9164 0.3983 0.9722; neighbours 1 Si at 1.63 Å, 1 Ta at 1.92 Å
O ×4 at 0.8465 0.6920 0.9769; neighbours 1 Si at 1.63 Å, 1 Ta at 1.94 Å
O ×4 at 0.7341 0.4481 0.9669; neighbours 1 P at 1.52 Å, 1 Ta at 2.06 Å, 1 Na at 2.87 Å
O ×4 at 0.5816 0.0893 0.0337; neighbours 1 Si at 1.60 Å, 1 Ta at 1.92 Å
O ×4 at 0.6538 0.7982 0.0172; neighbours 1 Si at 1.61 Å, 1 Ta at 1.93 Å, 1 Na at 2.67 Å
O ×4 at 0.7611 0.0555 0.0317; neighbours 1 Si at 1.61 Å, 1 Ta at 1.92 Å
O ×4 at 0.7557 0.8845 0.6472; neighbours 1 Si at 1.65 Å, 1 Ta at 1.90 Å, 1 Na at 2.87 Å
O ×4 at 0.6728 0.1690 0.6358; neighbours 1 Si at 1.64 Å, 1 Ta at 1.90 Å
O ×4 at 0.5651 0.9154 0.6514; neighbours 1 Si at 1.63 Å, 1 Ta at 1.90 Å, 1 Na at 2.72 Å
O ×4 at 0.9096 0.9153 0.5904; neighbours 1 Si at 1.61 Å, 1 Ta at 1.97 Å, 1 Na at 2.42 Å
O ×4 at 0.5867 0.4059 0.5861; neighbours 1 Si at 1.62 Å, 1 Ta at 1.91 Å, 1 Na at 2.63 Å
O ×4 at 0.5037 0.6803 0.5876; neighbours 1 Si at 1.62 Å, 1 Ta at 1.94 Å, 1 Na at 2.54 Å
O ×4 at 0.5962 0.5601 0.4115; neighbours 1 P at 1.56 Å, 1 Ta at 2.01 Å, 2 Na at 2.47–2.70 Å
O ×4 at 0.9203 0.1075 0.4063; neighbours 1 Si at 1.64 Å, 1 Ta at 1.93 Å, 1 Na at 2.44 Å
O ×4 at 0.9885 0.8215 0.4090; neighbours 1 Si at 1.67 Å, 1 Ta at 1.93 Å, 2 Na at 2.55–2.57 Å
O ×4 at 0.7406 0.4327 0.2509; neighbours 1 Si at 1.58 Å, 1 Zn at 2.03 Å, 2 Na at 2.30–2.37 Å
O ×4 at 0.9271 0.3703 0.2441; neighbours 1 P at 1.50 Å, 3 Na at 2.31–2.52 Å
O ×4 at 0.8607 0.6903 0.2420; neighbours 1 P at 1.49 Å, 2 Na at 2.28–2.33 Å
O ×4 at 0.9266 0.5543 0.0826; neighbours 1 Si at 1.60 Å, 1 Ta at 1.93 Å, 1 Na at 2.54 Å
O ×4 at 0.7569 0.6116 0.0795; neighbours 1 Si at 1.59 Å, 1 Ta at 1.99 Å, 1 Na at 2.46 Å
O ×4 at 0.8101 0.3258 0.0721; neighbours 1 Si at 1.60 Å, 1 Ta at 1.97 Å, 1 Na at 2.70 Å
O ×4 at 0.5737 0.9313 0.9212; neighbours 1 Si at 1.64 Å, 1 Ta at 1.99 Å, 2 Na at 2.44–2.93 Å
O ×4 at 0.7506 0.9139 0.9240; neighbours 1 Si at 1.64 Å, 1 Ta at 1.98 Å, 2 Na at 2.42–2.65 Å
O ×4 at 0.6685 0.1945 0.9357; neighbours 1 P at 1.53 Å, 1 Ta at 2.02 Å, 1 Na at 2.39 Å
O ×4 at 0.7655 0.0739 0.7461; neighbours 1 P at 1.55 Å, 1 Ta at 2.07 Å, 2 Na at 2.36–2.58 Å
O ×4 at 0.5912 0.1144 0.7500; neighbours 1 P at 1.55 Å, 1 Ta at 2.10 Å, 2 Na at 2.42–2.44 Å
O ×4 at 0.6584 0.8326 0.7495; neighbours 1 Si at 1.65 Å, 1 Ta at 2.00 Å, 3 Na at 2.46–3.02 Å
Volume 745.8 Å³ per formula unit, formation energy -15745 kJ/mol

### Na12Zn4Ta2Si3P6O36
Space group P3c1 (No. 158), 126 atoms in the conventional cell
Cell: a = 8.982 Å, c = 21.326 Å
Na ×6 at 0.6521 0.0109 0.2444; neighbours 8 O at 2.31–2.91 Å
Na ×6 at 0.2848 0.3346 0.5804; neighbours 7 O at 2.37–3.04 Å
Na ×6 at 0.9988 0.6951 0.9115; neighbours 9 O at 2.24–3.01 Å
Na ×2 at 0.0000 0.0000 0.4948; neighbours 6 O at 2.44–2.46 Å
Na ×2 at 0.6667 0.3333 0.8299; neighbours 6 O at 2.35–2.51 Å
Na ×2 at 0.3333 0.6667 0.1594; neighbours 6 O at 2.32–2.44 Å
Ta ×2 at 0.6667 0.3333 0.9800; neighbours 6 O at 1.96–1.97 Å
Ta ×2 at 0.3333 0.6667 0.3147; neighbours 6 O at 1.90–2.07 Å
Zn ×2 at 0.0000 0.0000 0.3514; neighbours 6 O at 2.06–2.08 Å
Zn ×2 at 0.0000 0.0000 0.6484; neighbours 6 O at 2.08–2.19 Å
Zn ×2 at 0.6667 0.3333 0.6857; neighbours 6 O at 1.98–2.23 Å
Zn ×2 at 0.3333 0.6667 0.0122; neighbours 6 O at 1.95–2.33 Å
Si ×6 at 0.6315 0.6648 0.9202; neighbours 4 O at 1.58–1.69 Å
P ×6 at 0.2940 0.9897 0.2492; neighbours 4 O at 1.51–1.58 Å
P ×6 at 0.9571 0.3280 0.5882; neighbours 4 O at 1.51–1.59 Å
O ×6 at 0.1880 0.9718 0.3066; neighbours 1 P at 1.51 Å, 1 Zn at 2.06 Å, 2 Na at 2.43–2.91 Å
O ×6 at 0.7765 0.9715 0.6890; neighbours 1 P at 1.52 Å, 1 Zn at 2.08 Å, 2 Na at 2.49–2.85 Å
O ×6 at 0.8633 0.3245 0.6475; neighbours 1 P at 1.51 Å, 1 Zn at 1.98 Å, 1 Na at 2.31 Å
O ×6 at 0.4782 0.3172 0.0309; neighbours 1 P at 1.59 Å, 1 Ta at 1.96 Å, 2 Na at 2.96–3.04 Å
O ×6 at 0.5543 0.7105 0.9790; neighbours 1 Si at 1.58 Å, 1 Zn at 1.95 Å, 2 Na at 2.37–2.68 Å
O ×6 at 0.1383 0.6434 0.3582; neighbours 1 Si at 1.69 Å, 1 Ta at 1.90 Å, 3 Na at 2.77–3.01 Å
O ×6 at 0.9816 0.8076 0.4108; neighbours 1 Si at 1.58 Å, 1 Zn at 2.08 Å, 3 Na at 2.24–2.53 Å
O ×6 at 0.9754 0.1689 0.5805; neighbours 1 P at 1.53 Å, 1 Zn at 2.19 Å, 3 Na at 2.41–2.48 Å
O ×6 at 0.6821 0.1530 0.7538; neighbours 1 P at 1.53 Å, 1 Zn at 2.23 Å, 3 Na at 2.35–2.53 Å
O ×6 at 0.6140 0.4730 0.9227; neighbours 1 Si at 1.65 Å, 1 Ta at 1.97 Å, 3 Na at 2.42–3.01 Å
O ×6 at 0.3664 0.4947 0.0859; neighbours 1 P at 1.52 Å, 3 Na at 2.32–2.47 Å, 1 Zn at 2.33 Å
O ×6 at 0.3268 0.8321 0.2490; neighbours 1 P at 1.58 Å, 1 Ta at 2.07 Å, 3 Na at 2.44–2.64 Å
Volume 744.9 Å³ per formula unit, formation energy -15641 kJ/mol